## Crystal structures (computed, ±1.2 kcal/mol per atom)

### Hg2FeC6N2S2O4
Space group I4_1/a (No. 88), 136 atoms in the conventional cell, origin choice 2
Cell: a = 13.553 Å, c = 12.966 Å
Fe ×8 at 0.0000 0.7500 0.1840; neighbours 4 C at 1.81 Å, 2 Hg at 2.51 Å
Hg ×16 at 0.5412 0.1425 0.5322; neighbours 1 S at 2.48 Å, 1 Fe at 2.51 Å, 1 N at 2.64 Å
C ×16 at 0.9596 0.8459 0.2711; neighbours 1 O at 1.14 Å, 1 Fe at 1.81 Å
C ×16 at 0.8760 0.7005 0.1690; neighbours 1 O at 1.14 Å, 1 Fe at 1.82 Å
C ×16 at 0.6810 0.0665 0.3560; neighbours 1 N at 1.17 Å, 1 S at 1.67 Å
S ×16 at 0.5581 0.0568 0.3638; neighbours 1 C at 1.67 Å, 1 Hg at 2.48 Å
N ×16 at 0.6761 0.0165 0.5982; neighbours 1 C at 1.17 Å, 1 Hg at 2.64 Å
O ×16 at 0.9337 0.9050 0.3273; neighbours 1 C at 1.14 Å
O ×16 at 0.7981 0.6695 0.1631; neighbours 1 C at 1.14 Å
Volume 297.7 Å³ per formula unit, formation energy -116 kcal/mol

### BaLu2O4
Space group Pnma (No. 62), 28 atoms in the conventional cell
Cell: a = 10.253 Å, b = 3.371 Å, c = 11.906 Å
Ba ×4 at 0.7464 0.2500 0.3497; neighbours 8 O at 2.68–2.89 Å
Lu ×4 at 0.5783 0.2500 0.6077; neighbours 6 O at 2.22–2.28 Å
Lu ×4 at 0.5722 0.2500 0.1105; neighbours 6 O at 2.20–2.27 Å
O ×4 at 0.5191 0.7500 0.7174; neighbours 3 Lu at 2.22–2.25 Å, 2 Ba at 2.84–2.87 Å
O ×4 at 0.5703 0.2500 0.9259; neighbours 3 Lu at 2.20–2.27 Å, 2 Ba at 2.68 Å
O ×4 at 0.6143 0.7500 0.4822; neighbours 3 Lu at 2.25–2.28 Å, 2 Ba at 2.68 Å
O ×4 at 0.7094 0.7500 0.1554; neighbours 3 Lu at 2.25 Å, 2 Ba at 2.89 Å
Volume 102.9 Å³ per formula unit, formation energy -596 kcal/mol

### NbVMn2
Space group Imm2 (No. 44), 8 atoms in the conventional cell
Cell: a = 2.996 Å, b = 4.192 Å, c = 8.535 Å
Mn ×2 at 0.5000 0.0000 0.5019; neighbours 4 V at 2.55–3.04 Å, 4 Nb at 2.58 Å, 6 Mn at 2.60–3.00 Å
Mn ×2 at 0.0000 0.0000 0.2525; neighbours 4 V at 2.58 Å, 6 Mn at 2.60–3.00 Å, 4 Nb at 2.61–2.99 Å
Nb ×2 at 0.0000 0.5000 0.5019; neighbours 8 Mn at 2.58–2.99 Å, 4 V at 2.66–2.94 Å, 2 Nb at 3.00 Å
V ×2 at 0.5000 0.5000 0.2440; neighbours 8 Mn at 2.55–3.04 Å, 4 Nb at 2.66–2.94 Å, 2 V at 3.00 Å
Volume 53.6 Å³ per formula unit, formation energy -4 kcal/mol

### HgPtO2
Space group R-3m (No. 166), 12 atoms in the conventional cell
Cell: a = 3.094 Å, c = 22.787 Å
Hg ×3 at 0.3333 0.6667 0.6667; neighbours 6 Hg at 3.09 Å
Pt ×3 at 0.0000 0.0000 0.5000; neighbours 6 O at 2.03 Å
O ×6 at 0.3333 0.6667 0.5426; neighbours 3 Pt at 2.03 Å
Volume 63.0 Å³ per formula unit, formation energy -32 kcal/mol

### CeZr3O8
Space group C2/c (No. 15), 48 atoms in the conventional cell
Cell: a = 10.300 Å, b = 10.377 Å, c = 5.202 Å, β = 90.58 °
Ce ×4 at 0.0000 0.6294 0.7500; neighbours 8 O at 2.27–2.33 Å
Zr ×8 at 0.7491 0.3736 0.7469; neighbours 8 O at 2.04–2.56 Å
Zr ×4 at 0.0000 0.1193 0.7500; neighbours 8 O at 2.15–2.24 Å
O ×8 at 0.1327 0.5117 0.0239; neighbours 2 Zr at 2.07–2.36 Å, 2 Ce at 2.31–2.33 Å
O ×8 at 0.8748 0.2294 0.0231; neighbours 3 Zr at 2.06–2.44 Å, 1 Ce at 2.27 Å
O ×8 at 0.1262 0.7420 0.4601; neighbours 3 Zr at 2.07–2.38 Å, 1 Ce at 2.32 Å
O ×8 at 0.6176 0.5176 0.0464; neighbours 4 Zr at 2.04–2.56 Å
Volume 139.0 Å³ per formula unit, formation energy -1042 kcal/mol

### Mg2Sb
Space group P-1 (No. 2), 6 atoms in the conventional cell
Cell: a = 4.414 Å, b = 5.632 Å, c = 6.867 Å, α = 69.82 °, β = 82.53 °, γ = 83.49 °
Mg ×2 at 0.1508 0.7787 0.9429; neighbours 3 Sb at 2.90–2.95 Å, 4 Mg at 2.99–3.35 Å
Mg ×2 at 0.7555 0.2193 0.5864; neighbours 4 Sb at 2.87–2.94 Å, 3 Mg at 3.32–3.51 Å
Sb ×2 at 0.7070 0.6707 0.7036; neighbours 7 Mg at 2.87–2.95 Å
Volume 79.2 Å³ per formula unit, formation energy -22 kcal/mol